Crystal structures (computed, ±0.05 eV per atom)

Cs2AlTe3O12
Space group Cm (No. 8), 36 atoms in the conventional cell
Cell: a = 12.027 Å, b = 7.138 Å, c = 7.131 Å, β = 124.32 °
Cs ×2; neighbours 18 O at 2.97–3.79 Å
Cs ×2; neighbours 18 O at 2.97–3.80 Å
Al ×2; neighbours 6 O at 1.83–2.03 Å
Te ×2; neighbours 6 O at 1.82–2.02 Å
Te ×4; neighbours 6 O at 1.84–1.97 Å
O ×4; neighbours 1 Te at 1.84 Å, 1 Al at 1.87 Å, 3 Cs at 3.07–3.80 Å
O ×4; neighbours 2 Te at 1.91–1.96 Å, 3 Cs at 3.14–3.58 Å
O ×2; neighbours 2 Te at 1.93 Å, 3 Cs at 2.97–3.77 Å
O ×2; neighbours 1 Te at 2.02 Å, 1 Al at 2.03 Å, 3 Cs at 3.07–3.61 Å
O ×4; neighbours 1 Te at 1.85 Å, 1 Al at 1.89 Å, 3 Cs at 3.07–3.77 Å
O ×4; neighbours 2 Te at 1.92–1.97 Å, 3 Cs at 3.12–3.63 Å
O ×2; neighbours 2 Te at 1.93 Å, 3 Cs at 2.97–3.79 Å
O ×2; neighbours 1 Te at 1.82 Å, 1 Al at 1.83 Å, 3 Cs at 2.99–3.60 Å
Volume 252.8 Å³ per formula unit, formation energy -28.68 eV per formula unit

Cs3AlP2
Space group P2_1/c (No. 14), 48 atoms in the conventional cell
Cell: a = 11.108 Å, b = 8.539 Å, c = 18.848 Å, β = 99.62 °
Cs ×4; neighbours 6 P at 3.61–4.13 Å, 2 Al at 3.71–3.84 Å, 11 Cs at 3.75–6.04 Å
Cs ×4; neighbours 4 P at 3.49–3.63 Å, 11 Cs at 3.75–5.98 Å, 1 Al at 3.80 Å
Cs ×4; neighbours 3 Al at 3.56–4.14 Å, 5 P at 3.60–4.20 Å, 10 Cs at 3.80–5.66 Å
Cs ×4; neighbours 5 P at 3.48–4.01 Å, 1 Al at 3.72 Å, 12 Cs at 3.88–5.98 Å
Cs ×4; neighbours 5 P at 3.57–4.09 Å, 4 Al at 3.73–4.43 Å, 10 Cs at 3.77–6.04 Å
Cs ×4; neighbours 4 P at 3.50–3.64 Å, 1 Al at 3.82 Å, 11 Cs at 4.06–5.65 Å
Al ×4; neighbours 3 P at 2.26–2.36 Å, 1 Al at 2.88 Å, 6 Cs at 3.72–4.43 Å
Al ×4; neighbours 3 P at 2.24–2.34 Å, 1 Al at 2.88 Å, 6 Cs at 3.56–4.14 Å
P ×4; neighbours 2 Al at 2.33 Å, 7 Cs at 3.50–4.20 Å
P ×4; neighbours 2 Al at 2.34 Å, 7 Cs at 3.49–4.09 Å
P ×4; neighbours 1 Al at 2.24 Å, 7 Cs at 3.48–3.76 Å
P ×4; neighbours 1 Al at 2.26 Å, 8 Cs at 3.49–4.13 Å
Volume 220.3 Å³ per formula unit, formation energy -3.68 eV per formula unit

CsAlTe3
Space group P2_1/c (No. 14), 20 atoms in the conventional cell
Cell: a = 8.042 Å, b = 13.752 Å, c = 7.144 Å, β = 103.93 °
Cs ×4; neighbours 12 Te at 3.81–4.56 Å, 1 Al at 4.14 Å, 5 Cs at 4.81–6.04 Å
Al ×4; neighbours 4 Te at 2.59–2.61 Å, 1 Cs at 4.14 Å
Te ×4; neighbours 1 Al at 2.61 Å, 1 Te at 2.75 Å, 4 Cs at 3.99–4.55 Å
Te ×4; neighbours 2 Al at 2.59 Å, 4 Cs at 3.94–4.56 Å
Te ×4; neighbours 1 Al at 2.61 Å, 1 Te at 2.75 Å, 4 Cs at 3.81–4.42 Å
Volume 191.7 Å³ per formula unit, formation energy -4.04 eV per formula unit

Cs2Al7Tl
Space group P4mm (No. 99), 10 atoms in the conventional cell
Cell: a = 4.591 Å, c = 12.113 Å
Cs ×1; neighbours 4 Tl at 3.55 Å, 12 Al at 3.58–3.92 Å, 4 Cs at 4.59 Å
Cs ×1; neighbours 17 Al at 3.54–4.48 Å, 4 Cs at 4.59 Å, 1 Tl at 4.70 Å
Al ×2; neighbours 2 Al at 2.76 Å, 2 Tl at 2.88 Å, 4 Cs at 3.74–3.92 Å
Al ×2; neighbours 4 Al at 2.75–2.77 Å, 4 Cs at 3.76–3.79 Å
Al ×1; neighbours 5 Al at 2.77–2.84 Å, 4 Cs at 3.54 Å
Al ×1; neighbours 5 Al at 2.76–2.84 Å, 4 Cs at 3.55 Å
Al ×1; neighbours 4 Al at 2.75 Å, 1 Tl at 2.94 Å, 5 Cs at 3.58–4.48 Å
Tl ×1; neighbours 5 Al at 2.88–2.94 Å, 5 Cs at 3.55–4.70 Å
Volume 255.3 Å³ per formula unit, formation energy 1.03 eV per formula unit

Cu3Al
Space group Pm-3m (No. 221), 4 atoms in the conventional cell
Cell: a = 3.660 Å
Al ×1; neighbours 12 Cu at 2.59 Å
Cu ×3; neighbours 4 Al at 2.59 Å, 8 Cu at 2.59 Å
Volume 49.0 Å³ per formula unit, formation energy -0.72 eV per formula unit
Same arrangement of atoms: YbDy3, K3Lu, NiPt3, BeCr3

Cu4Al
Space group P2_13 (No. 198), 20 atoms in the conventional cell
Cell: a = 6.276 Å
Al ×4; neighbours 12 Cu at 2.37–2.66 Å
Cu ×4; neighbours 3 Al at 2.37 Å, 9 Cu at 2.52–2.66 Å
Cu ×12; neighbours 11 Cu at 2.52–3.25 Å, 3 Al at 2.53–2.66 Å
Volume 61.8 Å³ per formula unit, formation energy -0.58 eV per formula unit
Same arrangement of atoms: Cu4As